Relaxed crystal structures (calculated, ±0.05 eV/atom)

### ReCl4O2
Space group Pna2_1 (No. 33), 28 atoms in the conventional cell
Cell: a = 11.531 Å, b = 5.093 Å, c = 11.209 Å
Re ×4 at 0.8852 0.8808 0.2203; neighbours 2 O at 1.68 Å, 4 Cl at 2.24–3.14 Å
Cl ×4 at 0.0510 0.7160 0.5185; neighbours 1 Re at 3.14 Å
Cl ×4 at 0.9471 0.7761 0.0190; neighbours 1 Re at 2.43 Å
Cl ×4 at 0.7148 0.9850 0.1262; neighbours 1 Re at 2.29 Å
Cl ×4 at 0.8021 0.0416 0.3855; neighbours 1 Re at 2.24 Å
O ×4 at 0.0182 0.0072 0.2476; neighbours 1 Re at 1.69 Å
O ×4 at 0.8900 0.5598 0.2552; neighbours 1 Re at 1.68 Å
Volume 164.6 Å³ per formula unit, formation energy -0.707 eV/atom

---

### KMo9S9
Space group P6_3/m (No. 176), 38 atoms in the conventional cell
Cell: a = 8.473 Å, c = 13.103 Å
K ×2 at 0.3333 0.6667 0.7500; neighbours 9 S at 3.24–3.29 Å
Mo ×6 at 0.8026 0.8398 0.7500; neighbours 4 S at 2.47–2.54 Å, 6 Mo at 2.67–2.68 Å
Mo ×12 at 0.7999 0.8389 0.4168; neighbours 4 S at 2.47–2.54 Å, 6 Mo at 2.67–2.70 Å
S ×6 at 0.9290 0.6333 0.7500; neighbours 4 Mo at 2.47–2.54 Å, 1 K at 3.29 Å
S ×12 at 0.9287 0.6336 0.4163; neighbours 4 Mo at 2.47–2.54 Å, 1 K at 3.24 Å
Volume 407.3 Å³ per formula unit, formation energy -0.662 eV/atom

---

### SrMg14Al
Space group Amm2 (No. 38), 32 atoms in the conventional cell
Cell: a = 10.372 Å, b = 6.439 Å, c = 11.445 Å
Sr ×2 at 0.5000 0.0000 0.6761; neighbours 2 Al at 3.23 Å, 10 Mg at 3.27–3.31 Å
Mg ×2 at 0.0000 0.5000 0.6690; neighbours 12 Mg at 3.15–3.33 Å
Mg ×2 at 0.0000 0.0000 0.6663; neighbours 12 Mg at 3.14–3.30 Å
Mg ×4 at 0.5000 0.7420 0.4273; neighbours 1 Al at 3.02 Å, 8 Mg at 3.12–3.32 Å, 2 Sr at 3.27–3.30 Å
Mg ×4 at 0.0000 0.7564 0.4160; neighbours 12 Mg at 3.10–3.34 Å
Mg ×8 at 0.2431 0.7464 0.5804; neighbours 10 Mg at 3.15–3.36 Å, 1 Al at 3.21 Å, 1 Sr at 3.31 Å
Mg ×4 at 0.2668 0.0000 0.3269; neighbours 1 Al at 3.13 Å, 11 Mg at 3.15–3.34 Å
Mg ×4 at 0.2373 0.5000 0.3370; neighbours 11 Mg at 3.10–3.36 Å, 1 Sr at 3.29 Å
Al ×2 at 0.5000 0.5000 0.6531; neighbours 8 Mg at 3.02–3.21 Å, 2 Sr at 3.23 Å
Volume 382.2 Å³ per formula unit, formation energy 0.033 eV/atom

---

### MnH4NF3
Space group Pnma (No. 62), 36 atoms in the conventional cell
Cell: a = 5.910 Å, b = 8.534 Å, c = 5.925 Å
Mn ×4 at 0.5000 0.0000 0.5000; neighbours 6 F at 2.10–2.14 Å
H ×8 at 0.5713 0.8477 0.9290; neighbours 1 N at 1.03 Å
H ×4 at 0.8299 0.7500 0.5217; neighbours 1 N at 1.02 Å
H ×4 at 0.5311 0.7500 0.1722; neighbours 1 N at 1.02 Å
N ×4 at 0.0013 0.7500 0.4981; neighbours 4 H at 1.02 Å
F ×4 at 0.0179 0.7500 0.0211; neighbours 2 Mn at 2.14 Å
F ×8 at 0.7246 0.9890 0.7753; neighbours 2 Mn at 2.10 Å
Volume 74.7 Å³ per formula unit, formation energy -1.626 eV/atom

---

### Sr3MgIrO6
Space group C2/c (No. 15), 44 atoms in the conventional cell
Cell: a = 9.166 Å, b = 9.594 Å, c = 6.700 Å, β = 93.26 °
Sr ×8 at 0.6832 0.5683 0.8851; neighbours 8 O at 2.45–2.71 Å
Sr ×4 at 0.0000 0.6148 0.2500; neighbours 8 O at 2.46–2.72 Å
Mg ×4 at 0.5000 0.7474 0.2500; neighbours 6 O at 2.13–2.18 Å
Ir ×4 at 0.7500 0.2500 0.0000; neighbours 6 O at 2.00–2.04 Å
O ×8 at 0.9392 0.8480 0.4615; neighbours 1 Ir at 2.00 Å, 1 Mg at 2.18 Å, 4 Sr at 2.46–2.72 Å
O ×8 at 0.7806 0.8162 0.7890; neighbours 1 Ir at 2.04 Å, 1 Mg at 2.13 Å, 4 Sr at 2.45–2.71 Å
O ×8 at 0.8756 0.5886 0.5932; neighbours 1 Ir at 2.01 Å, 1 Mg at 2.18 Å, 4 Sr at 2.46–2.71 Å
Volume 147.1 Å³ per formula unit, formation energy -2.564 eV/atom

---

### Cu2WO4
Space group P-1 (No. 2), 28 atoms in the conventional cell
Cell: a = 5.858 Å, b = 7.913 Å, c = 8.207 Å, α = 110.62 °, β = 95.80 °, γ = 93.54 °
Cu ×2 at 0.2201 0.7046 0.8989; neighbours 3 O at 1.87–2.24 Å
Cu ×2 at 0.1346 0.3648 0.5456; neighbours 3 O at 1.86–2.34 Å
Cu ×1 at 0.0000 0.0000 0.0000; neighbours 2 O at 1.85 Å
Cu ×2 at 0.8457 0.7521 0.1522; neighbours 2 O at 1.86 Å
Cu ×1 at 0.0000 0.0000 0.5000; neighbours 2 O at 1.89 Å
W ×2 at 0.5069 0.9268 0.6769; neighbours 6 O at 1.76–2.19 Å
W ×2 at 0.6628 0.3594 0.7278; neighbours 6 O at 1.74–2.22 Å
O ×2 at 0.2782 0.8211 0.7422; neighbours 1 W at 1.76 Å, 1 Cu at 1.87 Å
O ×2 at 0.4785 0.4580 0.1570; neighbours 1 W at 1.74 Å, 1 Cu at 2.24 Å
O ×2 at 0.5622 0.8280 0.2162; neighbours 1 Cu at 1.86 Å, 2 W at 1.92–2.12 Å
O ×2 at 0.8686 0.4578 0.6302; neighbours 1 W at 1.79 Å, 2 Cu at 1.86–2.34 Å
O ×2 at 0.4254 0.2862 0.5109; neighbours 1 Cu at 1.86 Å, 2 W at 1.94–2.03 Å
O ×2 at 0.2509 0.0670 0.1739; neighbours 1 W at 1.76 Å, 1 Cu at 1.85 Å
O ×2 at 0.1284 0.6669 0.0990; neighbours 1 W at 1.86 Å, 2 Cu at 1.86–1.89 Å
O ×2 at 0.7098 0.0795 0.5540; neighbours 1 Cu at 1.89 Å, 3 W at 2.16–2.22 Å
Volume 88.1 Å³ per formula unit, formation energy -1.496 eV/atom

---

### PtAl3
Space group C2/m (No. 12), 8 atoms in the conventional cell
Cell: a = 8.679 Å, b = 3.072 Å, c = 4.576 Å, β = 97.80 °
Al ×4 at 0.2439 0.5000 0.2440; neighbours 7 Al at 2.55–2.82 Å, 3 Pt at 2.62–2.73 Å
Al ×2 at 0.0000 0.5000 0.5000; neighbours 6 Al at 2.55–2.82 Å, 4 Pt at 2.76 Å
Pt ×2 at 0.5000 0.5000 0.0000; neighbours 10 Al at 2.62–2.76 Å, 2 Pt at 3.07 Å
Volume 60.4 Å³ per formula unit, formation energy -0.464 eV/atom

---

### K2FeP4O15
Space group Pca2_1 (No. 29), 88 atoms in the conventional cell
Cell: a = 19.159 Å, b = 5.097 Å, c = 12.763 Å
K ×4 at 0.3282 0.6505 0.7134; neighbours 10 O at 2.68–3.47 Å
K ×4 at 0.5294 0.7489 0.9383; neighbours 12 O at 2.66–3.52 Å
Fe ×4 at 0.3439 0.6942 0.0234; neighbours 6 O at 1.91–2.15 Å
P ×4 at 0.8236 0.8099 0.1715; neighbours 4 O at 1.49–1.64 Å
P ×4 at 0.9655 0.6229 0.1409; neighbours 4 O at 1.50–1.61 Å
P ×4 at 0.1843 0.6384 0.9237; neighbours 4 O at 1.49–1.63 Å
P ×4 at 0.8961 0.7997 0.8787; neighbours 4 O at 1.52–1.54 Å
O ×4 at 0.9053 0.8110 0.1857; neighbours 2 P at 1.58–1.61 Å, 1 K at 3.47 Å
O ×4 at 0.7994 0.5952 0.1010; neighbours 1 P at 1.49 Å, 1 Fe at 1.97 Å, 1 K at 3.10 Å
O ×4 at 0.7975 0.7402 0.2903; neighbours 1 O at 1.48 Å, 1 P at 1.64 Å, 1 K at 3.28 Å
O ×4 at 0.7984 0.0797 0.1483; neighbours 1 P at 1.49 Å, 1 Fe at 2.15 Å, 1 K at 2.91 Å
O ×4 at 0.0223 0.6057 0.2233; neighbours 1 P at 1.52 Å, 2 K at 2.88–3.01 Å
O ×4 at 0.0068 0.7699 0.0583; neighbours 1 P at 1.52 Å, 2 K at 2.92–3.09 Å
O ×4 at 0.9316 0.3714 0.1074; neighbours 1 P at 1.50 Å, 1 Fe at 2.02 Å, 1 K at 2.92 Å
O ×4 at 0.1521 0.4834 0.0120; neighbours 1 P at 1.51 Å, 2 K at 2.73–2.80 Å
O ×4 at 0.1352 0.8740 0.9226; neighbours 1 P at 1.52 Å, 1 K at 2.80 Å
O ×4 at 0.1636 0.5052 0.8114; neighbours 1 O at 1.48 Å, 1 P at 1.63 Å, 2 K at 3.30–3.47 Å
O ×4 at 0.2605 0.6932 0.9253; neighbours 1 P at 1.49 Å, 1 Fe at 2.03 Å, 1 K at 3.01 Å
O ×4 at 0.9703 0.8538 0.8369; neighbours 1 P at 1.54 Å, 2 K at 2.66–3.52 Å
O ×4 at 0.8775 0.9794 0.9701; neighbours 1 P at 1.53 Å, 1 Fe at 1.91 Å, 1 K at 3.25 Å
O ×4 at 0.8883 0.5151 0.9131; neighbours 1 P at 1.52 Å, 1 Fe at 1.96 Å, 2 K at 2.92–3.04 Å
O ×4 at 0.8578 0.8609 0.7769; neighbours 1 P at 1.52 Å, 2 K at 2.68–2.79 Å
Volume 311.6 Å³ per formula unit, formation energy -1.897 eV/atom

---

NaSr4Fe10As10
Space group I4/m (No. 87), 50 atoms in the conventional cell
Cell: a = 8.672 Å, c = 12.346 Å
Na ×2 at 0.5000 0.5000 0.5000
Sr ×8 at 0.3942 0.1979 0.0000
Fe ×16 at 0.9000 0.1997 0.7503
Fe ×4 at 0.5000 0.0000 0.7500
As ×16 at 0.0997 0.3006 0.8617
As ×4 at 0.5000 0.5000 0.8621
Volume 464.2 Å³ per formula unit, formation energy -0.523 eV/atom

---

Sr2Sb
Space group I4/mmm (No. 139), 12 atoms in the conventional cell
Cell: a = 5.000 Å, c = 17.624 Å
Sr ×4 at 0.5000 0.0000 0.0000
Sr ×4 at 0.5000 0.5000 0.8221
Sb ×4 at 0.5000 0.5000 0.6345
Volume 110.1 Å³ per formula unit, formation energy -1.003 eV/atom

---

Rb3HoO3
Space group P2_1/c (No. 14), 28 atoms in the conventional cell
Cell: a = 7.664 Å, b = 7.287 Å, c = 11.738 Å, β = 92.85 °
Rb ×4 at 0.1435 0.8399 0.0775
Rb ×4 at 0.5708 0.1258 0.1628
Rb ×4 at 0.1190 0.3041 0.1886
Ho ×4 at 0.6603 0.5936 0.0713
O ×4 at 0.7594 0.8601 0.0542
O ×4 at 0.3804 0.5470 0.0922
O ×4 at 0.7973 0.4494 0.2000
Volume 163.7 Å³ per formula unit, formation energy -2.163 eV/atom